## Relaxed crystal structures (computed, ±5 kJ/mol per atom)

### GdB4
Space group P4/mbm (No. 127), 20 atoms in the conventional cell
Cell: a = 7.118 Å, c = 4.029 Å
Gd ×4 at 0.3174 0.8174 0.0000
B ×4 at 0.5000 0.5000 0.7971
B ×8 at 0.5385 0.6758 0.5000
B ×4 at 0.5871 0.9129 0.5000
Volume 51.0 Å³ per formula unit, formation energy -307 kJ/mol

### ZnNiFeP2O9
Space group Pnma (No. 62), 56 atoms in the conventional cell
Cell: a = 13.690 Å, b = 6.144 Å, c = 7.216 Å
Zn ×4 at 0.7862 0.7500 0.9329
Fe ×4 at 0.8802 0.7500 0.3622
Ni ×4 at 0.0000 0.5000 0.0000
P ×4 at 0.9233 0.2500 0.3634
P ×4 at 0.6886 0.7500 0.3803
O ×8 at 0.3722 0.0362 0.6173
O ×4 at 0.4713 0.2500 0.3279
O ×4 at 0.9448 0.7500 0.1176
O ×4 at 0.7513 0.7500 0.2030
O ×8 at 0.3528 0.4412 0.1212
O ×4 at 0.2612 0.7500 0.9596
O ×4 at 0.5004 0.7500 0.0131
Volume 151.7 Å³ per formula unit, formation energy -2684 kJ/mol

### Ba3MnV4O14
Space group P2_1/c (No. 14), 88 atoms in the conventional cell
Cell: a = 7.129 Å, b = 13.922 Å, c = 14.048 Å, β = 108.79 °
Ba ×4 at 0.6056 0.9452 0.2799
Ba ×4 at 0.9435 0.2282 0.2061
Ba ×4 at 0.2777 0.1104 0.0157
Mn ×4 at 0.3761 0.9006 0.4930
V ×4 at 0.0946 0.9713 0.2565
V ×4 at 0.1053 0.1101 0.4497
V ×4 at 0.4890 0.8119 0.7336
V ×4 at 0.3012 0.6690 0.5494
O ×4 at 0.1888 0.0237 0.1762
O ×4 at 0.2735 0.9000 0.3355
O ×4 at 0.9009 0.8998 0.1972
O ×4 at 0.9923 0.0562 0.3254
O ×4 at 0.3315 0.0554 0.5160
O ×4 at 0.1450 0.2215 0.4214
O ×4 at 0.9460 0.1106 0.5161
O ×4 at 0.5191 0.8905 0.6482
O ×4 at 0.3964 0.8762 0.8095
O ×4 at 0.6960 0.7549 0.8054
O ×4 at 0.3093 0.7222 0.6706
O ×4 at 0.3939 0.7463 0.4832
O ×4 at 0.4518 0.5719 0.5755
O ×4 at 0.0786 0.6365 0.4740
Volume 330.0 Å³ per formula unit, formation energy -5994 kJ/mol

### Li2GeS6O21
Space group R-3 (No. 148), 540 atoms in the conventional cell
Cell: a = 14.332 Å, c = 37.962 Å
Li ×18 at 0.6902 0.6786 0.3235
Li ×18 at 0.2912 0.3050 0.1554
Ge ×6 at 0.6667 0.3333 0.2509
Ge ×6 at 0.0000 0.0000 0.2559
Ge ×6 at 0.3333 0.6667 0.2456
S ×18 at 0.8916 0.4445 0.2893
S ×18 at 0.8857 0.7882 0.2126
S ×18 at 0.9273 0.7775 0.2844
S ×18 at 0.8802 0.4896 0.2177
S ×18 at 0.5491 0.7862 0.2870
S ×18 at 0.2306 0.4458 0.2130
O ×18 at 0.7808 0.3546 0.2800
O ×18 at 0.7608 0.4451 0.2216
O ×18 at 0.9364 0.7503 0.2438
O ×18 at 0.9212 0.5305 0.2573
O ×18 at 0.8963 0.8912 0.2270
O ×18 at 0.8923 0.5041 0.3191
O ×18 at 0.9066 0.4088 0.2101
O ×18 at 0.9546 0.8050 0.1837
O ×18 at 0.9653 0.4060 0.2879
O ×18 at 0.9732 0.7255 0.3030
O ×18 at 0.8189 0.7495 0.2905
O ×18 at 0.9241 0.5843 0.1972
O ×18 at 0.4470 0.6862 0.2757
O ×18 at 0.0034 0.8976 0.2852
O ×18 at 0.3256 0.5596 0.2152
O ×18 at 0.7750 0.7103 0.2101
O ×18 at 0.5293 0.8609 0.3052
O ×18 at 0.2519 0.3871 0.1875
O ×18 at 0.2421 0.3970 0.2498
O ×18 at 0.6220 0.7581 0.3017
O ×18 at 0.1299 0.4417 0.2123
Volume 375.1 Å³ per formula unit, formation energy -4580 kJ/mol